Relaxed crystal structures (calculated, machine-learned potential, ±0.05 eV/atom)

### HgTl2SnTe4
Space group I-42m (No. 121), 16 atoms in the conventional cell
Cell: a = 8.359 Å, c = 7.157 Å
Tl ×4 at 0.5000 0.0000 0.0000
Sn ×2 at 0.0000 0.0000 0.5000
Hg ×2 at 0.5000 0.5000 0.5000
Te ×8 at 0.6835 0.6835 0.2408
Volume 250.0 Å³ per formula unit, formation energy -0.272 eV/atom

---

### Y2HgSn
Space group P4/mmm (No. 123), 4 atoms in the conventional cell
Cell: a = 5.033 Å, c = 3.977 Å
Y ×2 at 0.5000 0.0000 0.5000
Sn ×1 at 0.0000 0.0000 0.0000
Hg ×1 at 0.5000 0.5000 0.0000
Volume 100.8 Å³ per formula unit, formation energy -0.719 eV/atom

---

### Yb2HgSn
Space group Fm-3m (No. 225), 16 atoms in the conventional cell
Cell: a = 7.531 Å
Yb ×8 at 0.7500 0.7500 0.2500
Sn ×4 at 0.5000 0.0000 0.5000
Hg ×4 at 0.0000 0.0000 0.5000
Volume 106.8 Å³ per formula unit, formation energy -0.726 eV/atom